## K2RInI6, R = Al, Ga and Tl, space group Fm-3m (No. 225) (calculated, ±0.03 eV per atom)

compound,a (Å),volume per formula unit (Å³),R–I distance (Å),formation energy from the elements (eV per formula unit)
K2AlInI6,11.827,413.6,2.73,-9.84
K2GaInI6,11.815,412.3,3.02,-9.17
K2TlInI6,12.160,449.5,3.21,-9.35

## K2Z2S3O12, Z = Fe, Co, Ni and Zn, space group P2_13 (No. 198) (±0.7 kcal/mol per atom)

compound,a (Å),formation energy (kcal/mol)
K2Fe2S3O12,9.951,-803
K2Co2S3O12,9.883,-783
K2Ni2S3O12,9.792,-776
K2Zn2S3O12,9.876,-828

## K2LH12Se2O14, L = Co, Ni, Cu and Zn, space group P2_1/c (No. 14) (±5 kJ/mol per atom)

compound       a (Å)  b (Å)   c (Å)  β (°)  L–O distance (Å)  formation energy from the elements (kJ/mol)
K2CoH12Se2O14  6.233  12.236  9.139  103.7  2.02              -3716
K2NiH12Se2O14  6.207  12.230  9.079  104.0  2.00              -3718
K2CuH12Se2O14  6.281  12.173  9.078  102.8  1.94              -3595
K2ZnH12Se2O14  6.227  12.260  9.117  103.8  2.02              -3811

## K2HgXF6, X = Sc, Fe, Co and Ni, space group Fm-3m (No. 225) (±3 kJ/mol per atom)

K2HgScF6: a 8.954 Å; volume per formula unit 179.5 Å³; X–F distance 2.00 Å; formation energy from the elements -2866 kJ/mol. K2HgFeF6: a 8.737 Å; volume per formula unit 166.7 Å³; X–F distance 1.93 Å; formation energy from the elements -2289 kJ/mol. K2HgCoF6: a 8.513 Å; volume per formula unit 154.2 Å³; X–F distance 2.01 Å; formation energy from the elements -2292 kJ/mol. K2HgNiF6: a 8.451 Å; volume per formula unit 150.9 Å³; X–F distance 1.98 Å; formation energy from the elements -2284 kJ/mol.

## K2CuQCl6, Q = La, Ce, Pr, Eu and Gd, space group Fm-3m (No. 225) (±0.7 kcal/mol per atom)

compound: K2CuLaCl6, K2CuCeCl6, K2CuPrCl6, K2CuEuCl6, K2CuGdCl6
a (Å): 10.481, 10.432, 10.394, 10.282, 10.267
volume per formula unit (Å³): 287.9, 283.8, 280.7, 271.8, 270.6
Q–Cl distance (Å): 2.73, 2.71, 2.69, 2.64, 2.63
energy of formation (kcal/mol): -472, -473, -472, -453, -475

## K2CuJCl6, J = Sm, Tb, Er, Tm and Lu, space group Fm-3m (No. 225) (±0.03 eV/atom)

compound   a (Å)   volume per formula unit (Å³)  J–Cl distance (Å)  formation energy (eV/atom)
K2CuSmCl6  10.307  273.8                         2.65               -2.056
K2CuTbCl6  10.236  268.1                         2.61               -2.069
K2CuErCl6  10.174  263.3                         2.58               -2.090
K2CuTmCl6  10.152  261.6                         2.57               -2.085
K2CuLuCl6  10.117  258.9                         2.55               -2.077